Crystal structures (computed, ±1.2 kcal/mol per atom)

NdSmFe17N3
Space group R3m (No. 160), 66 atoms in the conventional cell
Cell: a = 8.694 Å, c = 12.597 Å
Nd ×3 at 0.3333 0.6667 0.0096; neighbours 3 N at 2.53 Å, 16 Fe at 3.13–3.35 Å
Sm ×3 at 0.3333 0.6667 0.3244; neighbours 3 N at 2.49 Å, 16 Fe at 3.11–3.35 Å
Fe ×9 at 0.5050 0.0099 0.1528; neighbours 1 N at 1.93 Å, 9 Fe at 2.48–2.70 Å, 1 Nd at 3.15 Å, 1 Sm at 3.18 Å
Fe ×9 at 0.1623 0.3247 0.1804; neighbours 1 N at 1.93 Å, 9 Fe at 2.48–2.70 Å, 1 Sm at 3.15 Å, 1 Nd at 3.19 Å
Fe ×18 at 0.3847 0.3336 0.3333; neighbours 1 N at 1.89 Å, 10 Fe at 2.45–2.73 Å, 1 Sm at 3.14 Å, 1 Nd at 3.15 Å
Fe ×9 at 0.1668 0.3335 0.8335; neighbours 10 Fe at 2.46–2.67 Å, 1 Sm at 3.35 Å, 1 Nd at 3.35 Å
Fe ×3 at 0.3333 0.6667 0.7614; neighbours 13 Fe at 2.39–2.73 Å, 1 Nd at 3.13 Å
Fe ×3 at 0.3333 0.6667 0.5716; neighbours 13 Fe at 2.39–2.73 Å, 1 Sm at 3.11 Å
N ×9 at 0.1680 0.3360 0.3332; neighbours 4 Fe at 1.89–1.93 Å, 1 Sm at 2.49 Å, 1 Nd at 2.53 Å
Volume 274.9 Å³ per formula unit, formation energy -104 kcal/mol

---

CaY2SnO6
Space group Fm-3m (No. 225), 40 atoms in the conventional cell
Cell: a = 8.137 Å
Ca ×4 at 0.0000 0.5000 0.5000; neighbours 6 O at 2.10 Å
Y ×8 at 0.2500 0.2500 0.2500; neighbours 12 O at 2.88 Å
Sn ×4 at 0.0000 0.5000 0.0000; neighbours 6 O at 1.97 Å
O ×24 at 0.7582 0.5000 0.0000; neighbours 1 Sn at 1.97 Å, 1 Ca at 2.10 Å, 4 Y at 2.88 Å
Volume 134.7 Å³ per formula unit, formation energy -599 kcal/mol
Same arrangement of atoms: Ba2SmCrO6, Cs2AgBiBr6, K2LiCrF6, Ba2ZnWO6

---

Li3Fe4B4O12
Space group P1 (No. 1), 46 atoms in the conventional cell
Cell: a = 5.131 Å, b = 8.985 Å, c = 11.065 Å, α = 112.81 °, β = 102.90 °, γ = 90.64 °
Li ×1 at 0.0238 0.0101 0.3580; neighbours 4 O at 1.90–2.04 Å
Li ×1 at 0.2928 0.2758 0.9033; neighbours 4 O at 1.97–2.05 Å
Li ×1 at 0.4886 0.5154 0.6721; neighbours 4 O at 1.83–2.11 Å
Li ×1 at 0.2674 0.2438 0.1638; neighbours 4 O at 1.87–2.10 Å
Li ×1 at 0.9742 0.9975 0.6516; neighbours 4 O at 1.87–2.13 Å
Li ×1 at 0.7175 0.7228 0.0926; neighbours 4 O at 1.91–2.10 Å
Fe ×1 at 0.0326 0.3672 0.3863; neighbours 5 O at 1.94–2.27 Å
Fe ×1 at 0.2651 0.9248 0.8806; neighbours 5 O at 1.91–2.06 Å
Fe ×1 at 0.4660 0.1590 0.6301; neighbours 5 O at 1.94–2.16 Å
Fe ×1 at 0.2494 0.5590 0.1365; neighbours 5 O at 1.96–2.19 Å
Fe ×1 at 0.7715 0.4449 0.8802; neighbours 5 O at 1.93–2.20 Å
Fe ×1 at 0.5281 0.8490 0.3844; neighbours 5 O at 1.88–2.15 Å
Fe ×1 at 0.9561 0.6496 0.6312; neighbours 5 O at 1.92–2.20 Å
Fe ×1 at 0.7528 0.0678 0.1301; neighbours 5 O at 1.99–2.17 Å
B ×1 at 0.0225 0.6964 0.3857; neighbours 3 O at 1.35–1.39 Å
B ×1 at 0.2777 0.6036 0.8828; neighbours 3 O at 1.36–1.39 Å
B ×1 at 0.4706 0.8180 0.6343; neighbours 3 O at 1.34–1.40 Å
B ×1 at 0.2400 0.8959 0.1350; neighbours 3 O at 1.36–1.40 Å
B ×1 at 0.5248 0.1752 0.3720; neighbours 3 O at 1.34–1.41 Å
B ×1 at 0.7661 0.1034 0.8772; neighbours 3 O at 1.38 Å
B ×1 at 0.9783 0.3211 0.6322; neighbours 3 O at 1.37 Å
B ×1 at 0.7326 0.3966 0.1244; neighbours 3 O at 1.38 Å
O ×1 at 0.0283 0.0877 0.8657; neighbours 1 B at 1.38 Å, 1 Fe at 1.95 Å, 2 Li at 2.01–2.13 Å
O ×1 at 0.1195 0.7126 0.8488; neighbours 1 B at 1.39 Å, 2 Fe at 1.91–2.20 Å
O ×1 at 0.1706 0.4890 0.9177; neighbours 1 B at 1.38 Å, 1 Li at 1.98 Å, 2 Fe at 2.00–2.19 Å
O ×1 at 0.0916 0.1842 0.6340; neighbours 1 B at 1.37 Å, 1 Li at 1.87 Å, 1 Fe at 1.94 Å
O ×1 at 0.1126 0.4330 0.6034; neighbours 1 B at 1.39 Å, 1 Li at 1.93 Å, 2 Fe at 2.05–2.18 Å
O ×1 at 0.2325 0.8510 0.6767; neighbours 1 B at 1.40 Å, 1 Li at 1.93 Å, 2 Fe at 2.06–2.11 Å
O ×1 at 0.2610 0.6790 0.3445; neighbours 1 B at 1.39 Å, 2 Fe at 1.89–2.12 Å
O ×1 at 0.5432 0.6144 0.8840; neighbours 1 B at 1.36 Å, 1 Fe at 1.93 Å, 2 Li at 2.10 Å
O ×1 at 0.6257 0.2170 0.8433; neighbours 1 B at 1.38 Å, 1 Li at 1.97 Å, 2 Fe at 2.02–2.16 Å
O ×1 at 0.4235 0.0636 0.4163; neighbours 1 B at 1.41 Å, 2 Fe at 1.93–2.14 Å, 1 Li at 2.00 Å
O ×1 at 0.3661 0.2842 0.3497; neighbours 1 B at 1.34 Å, 1 Li at 1.89 Å, 1 Fe at 1.94 Å
O ×1 at 0.6403 0.0035 0.9198; neighbours 1 B at 1.38 Å, 2 Fe at 1.94–2.11 Å
O ×1 at 0.3378 0.9991 0.0844; neighbours 1 B at 1.39 Å, 2 Fe at 2.03–2.10 Å, 1 Li at 2.10 Å
O ×1 at 0.5895 0.6867 0.6358; neighbours 1 B at 1.34 Å, 1 Li at 1.83 Å, 1 Fe at 1.92 Å
O ×1 at 0.5798 0.9255 0.5903; neighbours 1 B at 1.40 Å, 1 Li at 2.00 Å, 2 Fe at 2.06–2.09 Å
O ×1 at 0.4113 0.7926 0.1715; neighbours 1 B at 1.40 Å, 1 Li at 1.96 Å, 2 Fe at 2.11–2.15 Å
O ×1 at 0.4588 0.3727 0.1074; neighbours 1 B at 1.38 Å, 2 Li at 1.87–2.05 Å, 1 Fe at 1.96 Å
O ×1 at 0.7300 0.3491 0.6613; neighbours 1 B at 1.38 Å, 1 Li at 1.94 Å, 2 Fe at 2.04–2.19 Å
O ×1 at 0.7749 0.1609 0.3453; neighbours 1 B at 1.38 Å, 1 Li at 1.90 Å, 2 Fe at 2.10–2.17 Å
O ×1 at 0.9215 0.5860 0.4235; neighbours 1 B at 1.35 Å, 2 Fe at 1.96–2.11 Å
O ×1 at 0.8961 0.8332 0.3918; neighbours 1 B at 1.38 Å, 1 Fe at 1.88 Å, 1 Li at 1.91 Å
O ×1 at 0.8397 0.5217 0.1004; neighbours 1 B at 1.38 Å, 1 Li at 1.95 Å, 2 Fe at 2.05–2.20 Å
O ×1 at 0.8982 0.2926 0.1595; neighbours 1 B at 1.38 Å, 1 Li at 1.94 Å, 2 Fe at 2.02–2.27 Å
O ×1 at 0.9867 0.9016 0.1541; neighbours 1 B at 1.36 Å, 2 Li at 1.91–2.04 Å, 1 Fe at 1.99 Å
Volume 227.8 Å³ per formula unit, formation energy -1174 kcal/mol